# Lowest-energy products of mixtures of solids, 0 K (computed)

BaO + MoO3 ⟶ BaMoO4
Formation energies (kcal/mol): BaO −132; MoO3 −180; BaMoO4 −374.
ΔE = 1×(−374) − 1×(−132) − 1×(−180) = −62 ± 2 kcal/mol

Hg2I2 + Ca ⟶ 2 Hg + CaI2
Formation energies (kcal/mol): Hg2I2 −27; Ca 0; Hg 0; CaI2 −128.
ΔE = 2×(0) + 1×(−128) − 1×(−27) − 1×(0) = −101 ± 2 kcal/mol

3 SnO2 + 4 Tb ⟶ 3 Sn + 2 Tb2O3
Formation energies (kcal/mol): SnO2 −138; Tb 0; Sn 0; Tb2O3 −444.
ΔE = 3×(0) + 2×(−444) − 3×(−138) − 4×(0) = −474 ± 6 kcal/mol

In2Se3 + GeSe2: no products of lower energy found

---

# Polymorphs of Ba5P3O13 (±7 meV/atom)

1) P6_3/m, 345.6 Å³ per formula unit, relative energy 5 meV/atom; a = 10.188 Å, c = 7.689 Å
   Ba: 9 to 10 O at 2.62–3.59 Å
   P: 4 O at 1.54 Å
   O: 0 to 1 P at 1.54 Å, 3 to 4 Ba at 2.62–3.59 Å
2) P-1, 331.8 Å³ per formula unit, relative energy 0 meV/atom; a = 7.596 Å, b = 10.034 Å, c = 10.041 Å, α = 60.1 °, β = 89.3 °, γ = 89.4 °
   Ba: 9 to 10 O at 2.65–3.52 Å
   P: 4 O at 1.54 Å
   O: 0 to 1 P at 1.54 Å, 3 to 6 Ba at 2.65–3.52 Å

---

# Crystal structures (±1.2 kcal/mol per atom)

Ba3P4
Space group Fdd2 (No. 43), 56 atoms in the conventional cell
Cell: a = 14.779 Å, b = 18.102 Å, c = 6.134 Å
Ba ×16 at 0.5046 0.6689 0.2427; neighbours 8 P at 3.22–3.42 Å, 8 Ba at 4.19–4.35 Å
Ba ×8 at 0.7500 0.7500 0.9981; neighbours 8 P at 3.13–3.44 Å, 8 Ba at 4.19–4.35 Å
P ×16 at 0.6715 0.7474 0.5037; neighbours 2 P at 2.24–2.32 Å, 6 Ba at 3.25–3.35 Å
P ×16 at 0.9040 0.8272 0.7309; neighbours 1 P at 2.24 Å, 6 Ba at 3.13–3.44 Å
Volume 205.1 Å³ per formula unit, formation energy -182 kcal/mol

GaSb
Space group F-43m (No. 216), 8 atoms in the conventional cell
Cell: a = 6.098 Å
Ga ×4 at 0.2500 0.7500 0.2500; neighbours 4 Sb at 2.64 Å
Sb ×4 at 0.0000 0.0000 0.0000; neighbours 4 Ga at 2.64 Å
Volume 56.7 Å³ per formula unit, formation energy -10 kcal/mol
Same arrangement of atoms: SnS, AgN, CuBr, MnO

CaNdMn2O6
Space group P1 (No. 1), 60 atoms in the conventional cell
Cell: a = 5.346 Å, b = 5.390 Å, c = 22.679 Å, α = 89.97 °, β = 90.00 °, γ = 89.98 °
Ca ×1 at 0.4925 0.5411 0.5804; neighbours 10 O at 2.34–3.04 Å
Ca ×1 at 0.5086 0.4620 0.4187; neighbours 10 O at 2.34–3.05 Å
Ca ×1 at 0.5091 0.4612 0.0847; neighbours 10 O at 2.34–3.04 Å
Ca ×1 at 0.9918 0.9611 0.7476; neighbours 10 O at 2.34–3.04 Å
Ca ×1 at 0.9924 0.9609 0.4178; neighbours 10 O at 2.34–3.05 Å
Ca ×1 at 0.9914 0.9612 0.0845; neighbours 10 O at 2.34–3.04 Å
Nd ×1 at 0.0070 0.0383 0.9175; neighbours 12 O at 2.35–3.24 Å
Nd ×1 at 0.0063 0.0396 0.5813; neighbours 12 O at 2.35–3.22 Å
Nd ×1 at 0.0060 0.0374 0.2510; neighbours 12 O at 2.35–3.20 Å
Nd ×1 at 0.4934 0.5387 0.9181; neighbours 12 O at 2.35–3.25 Å
Nd ×1 at 0.4946 0.5374 0.2511; neighbours 12 O at 2.35–3.20 Å
Nd ×1 at 0.5076 0.4615 0.7471; neighbours 12 O at 2.34–3.26 Å
Mn ×1 at 0.9995 0.5006 0.8318; neighbours 6 O at 1.93–1.96 Å
Mn ×1 at 0.9992 0.5022 0.4986; neighbours 6 O at 1.90–1.95 Å
Mn ×1 at 0.5006 0.9995 0.8317; neighbours 6 O at 1.93–1.97 Å
Mn ×1 at 0.5015 0.0003 0.0028; neighbours 6 O at 1.90–1.98 Å
Mn ×1 at 0.5008 0.0007 0.4985; neighbours 6 O at 1.90–1.95 Å
Mn ×1 at 0.5014 0.0002 0.3363; neighbours 6 O at 1.88–1.97 Å
Mn ×1 at 0.5007 0.0005 0.1656; neighbours 6 O at 1.89–1.97 Å
Mn ×1 at 0.4991 0.9999 0.6651; neighbours 6 O at 1.92–1.95 Å
Mn ×1 at 0.9987 0.4999 0.0028; neighbours 6 O at 1.90–1.98 Å
Mn ×1 at 0.0008 0.5033 0.6649; neighbours 6 O at 1.92–1.95 Å
Mn ×1 at 0.9991 0.4999 0.3363; neighbours 6 O at 1.88–1.97 Å
Mn ×1 at 0.9998 0.5006 0.1656; neighbours 6 O at 1.89–1.97 Å
O ×1 at 0.0725 0.5178 0.7486; neighbours 2 Mn at 1.93 Å, 2 Nd at 2.35–3.04 Å, 2 Ca at 2.43–3.03 Å
O ×1 at 0.0750 0.5198 0.0843; neighbours 2 Mn at 1.89 Å, 4 Ca at 2.34–3.04 Å
O ×1 at 0.0756 0.5180 0.4169; neighbours 2 Mn at 1.88–1.90 Å, 4 Ca at 2.34–3.05 Å
O ×1 at 0.2112 0.7902 0.6533; neighbours 2 Mn at 1.93 Å, 2 Nd at 2.38–3.19 Å, 2 Ca at 2.61 Å
O ×1 at 0.2160 0.7841 0.9860; neighbours 2 Mn at 1.96 Å, 2 Nd at 2.35–2.51 Å, 1 Ca at 2.71 Å
O ×1 at 0.2157 0.7852 0.8474; neighbours 2 Mn at 1.94 Å, 3 Nd at 2.37–3.26 Å, 1 Ca at 2.73 Å
O ×1 at 0.2131 0.7877 0.5121; neighbours 2 Mn at 1.94 Å, 1 Nd at 2.35 Å, 2 Ca at 2.53–2.61 Å
O ×1 at 0.2174 0.7826 0.3199; neighbours 2 Mn at 1.95 Å, 2 Nd at 2.37–2.53 Å, 1 Ca at 2.70 Å
O ×1 at 0.2170 0.7836 0.1817; neighbours 2 Mn at 1.95 Å, 2 Nd at 2.37–2.54 Å, 1 Ca at 2.69 Å
O ×1 at 0.2835 0.2834 0.9861; neighbours 2 Mn at 1.96 Å, 2 Nd at 2.35–2.52 Å, 1 Ca at 2.72 Å
O ×1 at 0.2883 0.2885 0.8459; neighbours 2 Mn at 1.95 Å, 3 Nd at 2.39–2.70 Å
O ×1 at 0.2820 0.2828 0.5137; neighbours 2 Mn at 1.95 Å, 2 Ca at 2.34–2.65 Å, 1 Nd at 2.50 Å
O ×1 at 0.2886 0.2905 0.6530; neighbours 2 Mn at 1.94 Å, 1 Ca at 2.39 Å, 2 Nd at 2.60 Å
O ×1 at 0.2826 0.2823 0.3196; neighbours 2 Mn at 1.95 Å, 2 Nd at 2.36–2.52 Å, 1 Ca at 2.73 Å
O ×1 at 0.2836 0.2837 0.1817; neighbours 2 Mn at 1.95 Å, 2 Nd at 2.37–2.54 Å, 1 Ca at 2.68 Å
O ×1 at 0.4262 0.0160 0.7487; neighbours 2 Mn at 1.93 Å, 2 Ca at 2.34–3.04 Å, 2 Nd at 2.44–3.02 Å
O ×1 at 0.4254 0.0197 0.0843; neighbours 2 Mn at 1.89 Å, 4 Ca at 2.34–3.04 Å
O ×1 at 0.4257 0.0211 0.4169; neighbours 2 Mn at 1.88–1.90 Å, 4 Ca at 2.34–3.05 Å
O ×1 at 0.5706 0.9896 0.9168; neighbours 2 Mn at 1.97–1.98 Å, 4 Nd at 2.35–3.02 Å
O ×1 at 0.5708 0.9857 0.5822; neighbours 2 Mn at 1.92–1.94 Å, 2 Nd at 2.35–3.03 Å, 2 Ca at 2.43–3.02 Å
O ×1 at 0.5687 0.9890 0.2510; neighbours 2 Mn at 1.97 Å, 4 Nd at 2.35–3.02 Å
O ×1 at 0.7141 0.7159 0.4873; neighbours 2 Mn at 1.93 Å, 3 Ca at 2.35–2.60 Å, 1 Nd at 3.17 Å
O ×1 at 0.7063 0.7062 0.8217; neighbours 2 Mn at 1.93 Å, 3 Nd at 2.39–3.24 Å, 1 Ca at 2.65 Å
O ×1 at 0.7130 0.7146 0.6785; neighbours 2 Mn at 1.94 Å, 2 Nd at 2.34–3.22 Å, 2 Ca at 2.54–2.69 Å
O ×1 at 0.7085 0.7083 0.3447; neighbours 2 Mn at 1.93 Å, 2 Ca at 2.39–2.63 Å, 2 Nd at 2.58–3.19 Å
O ×1 at 0.7095 0.7098 0.1567; neighbours 2 Mn at 1.93 Å, 2 Ca at 2.37–2.60 Å, 2 Nd at 2.60–3.20 Å
O ×1 at 0.7074 0.7074 0.0113; neighbours 2 Mn at 1.93 Å, 2 Ca at 2.38–2.63 Å, 2 Nd at 2.57–3.21 Å
O ×1 at 0.7882 0.2110 0.8201; neighbours 2 Mn at 1.93 Å, 1 Ca at 2.39 Å, 3 Nd at 2.61–3.25 Å
O ×1 at 0.7866 0.2155 0.6786; neighbours 2 Mn at 1.95 Å, 1 Ca at 2.35 Å, 2 Nd at 2.53–2.67 Å
O ×1 at 0.7905 0.2115 0.4884; neighbours 2 Mn at 1.93 Å, 2 Ca at 2.36–2.57 Å, 1 Nd at 2.57 Å
O ×1 at 0.7911 0.2098 0.1567; neighbours 2 Mn at 1.93 Å, 2 Ca at 2.37–2.60 Å, 2 Nd at 2.60–3.20 Å
O ×1 at 0.7917 0.2086 0.3445; neighbours 2 Mn at 1.93 Å, 2 Ca at 2.39–2.64 Å, 2 Nd at 2.58–3.18 Å
O ×1 at 0.7924 0.2075 0.0114; neighbours 2 Mn at 1.93 Å, 2 Ca at 2.38–2.63 Å, 2 Nd at 2.59–3.20 Å
O ×1 at 0.9307 0.4872 0.9169; neighbours 2 Mn at 1.96–1.98 Å, 4 Nd at 2.35–3.02 Å
O ×1 at 0.9269 0.4875 0.5823; neighbours 2 Mn at 1.92–1.94 Å, 2 Ca at 2.34–3.04 Å, 2 Nd at 2.45–3.01 Å
O ×1 at 0.9318 0.4896 0.2510; neighbours 2 Mn at 1.97 Å, 4 Nd at 2.35–3.02 Å
Volume 108.9 Å³ per formula unit, formation energy -644 kcal/mol

DyCo5P3
Space group Pnma (No. 62), 36 atoms in the conventional cell
Cell: a = 11.718 Å, b = 3.632 Å, c = 10.262 Å
Dy ×4 at 0.7036 0.2500 0.0835; neighbours 7 P at 2.78–3.67 Å, 12 Co at 2.89–3.62 Å, 2 Dy at 3.63 Å
Co ×4 at 0.9898 0.2500 0.2149; neighbours 5 P at 2.22–2.57 Å, 8 Co at 2.63–2.76 Å, 2 Dy at 3.25–3.62 Å
Co ×4 at 0.4878 0.2500 0.9069; neighbours 4 P at 2.28–2.31 Å, 5 Co at 2.57–2.69 Å, 3 Dy at 2.89–3.11 Å
Co ×4 at 0.1765 0.2500 0.7203; neighbours 4 P at 2.16–2.33 Å, 5 Co at 2.57–2.75 Å, 3 Dy at 3.05–3.13 Å
Co ×4 at 0.6978 0.2500 0.3830; neighbours 4 P at 2.26–2.30 Å, 5 Co at 2.52–2.64 Å, 3 Dy at 2.98–3.07 Å
Co ×4 at 0.9323 0.2500 0.9671; neighbours 4 P at 2.15–2.23 Å, 7 Co at 2.50–2.76 Å, 1 Dy at 2.93 Å
P ×4 at 0.1126 0.2500 0.9182; neighbours 7 Co at 2.16–2.57 Å, 2 Dy at 2.82 Å
P ×4 at 0.8699 0.2500 0.7701; neighbours 7 Co at 2.15–2.45 Å, 2 Dy at 2.78 Å
P ×4 at 0.3905 0.2500 0.1007; neighbours 7 Co at 2.22–2.33 Å, 3 Dy at 2.84–3.67 Å
Volume 109.2 Å³ per formula unit, formation energy -178 kcal/mol

BaCd3
Space group P6_3/mmc (No. 194), 8 atoms in the conventional cell
Cell: a = 7.473 Å, c = 4.971 Å
Ba ×2 at 0.6667 0.3333 0.7500; neighbours 12 Cd at 3.54–3.75 Å, 8 Ba at 4.97 Å
Cd ×6 at 0.2774 0.1387 0.2500; neighbours 6 Cd at 3.07–3.11 Å, 4 Ba at 3.54–3.75 Å
Volume 120.2 Å³ per formula unit, formation energy -21 kcal/mol
Same arrangement of atoms: CeAl3

HoNiGe
Space group Pnma (No. 62), 12 atoms in the conventional cell
Cell: a = 6.829 Å, b = 4.209 Å, c = 7.195 Å
Ho ×4 at 0.0077 0.2500 0.2067; neighbours 6 Ni at 2.89–3.15 Å, 6 Ge at 2.93–3.05 Å, 8 Ho at 3.47–4.72 Å
Ni ×4 at 0.8093 0.2500 0.5808; neighbours 4 Ge at 2.44–2.66 Å, 6 Ho at 2.89–3.15 Å
Ge ×4 at 0.6985 0.2500 0.9105; neighbours 4 Ni at 2.44–2.66 Å, 6 Ho at 2.93–3.05 Å
Volume 51.7 Å³ per formula unit, formation energy -62 kcal/mol

Li4Ti3V3Te2O16
Space group Cm (No. 8), 56 atoms in the conventional cell
Cell: a = 10.437 Å, b = 5.811 Å, c = 10.193 Å, β = 90.25 °
Li ×2 at 0.6641 0.0000 0.0934; neighbours 4 O at 1.94–2.05 Å
Li ×2 at 0.5040 0.5000 0.0150; neighbours 4 O at 1.84–1.97 Å
Li ×2 at 0.9996 0.0000 0.5049; neighbours 4 O at 1.85–2.04 Å
Li ×2 at 0.8383 0.5000 0.6101; neighbours 4 O at 1.96–2.24 Å
Ti ×2 at 0.6764 0.5000 0.2678; neighbours 6 O at 1.85–2.19 Å, 2 V at 2.82 Å
Ti ×4 at 0.5921 0.7514 0.7807; neighbours 6 O at 1.86–2.16 Å, 1 V at 2.87 Å, 1 Ti at 2.89 Å
V ×2 at 0.8296 0.0000 0.7911; neighbours 6 O at 1.96–2.09 Å, 2 Ti at 2.87 Å
V ×4 at 0.9120 0.2646 0.2810; neighbours 6 O at 2.01–2.13 Å, 1 V at 2.74 Å, 1 Ti at 2.82 Å
Te ×2 at 0.6706 0.0000 0.4838; neighbours 3 O at 1.92–1.96 Å
Te ×2 at 0.8476 0.5000 0.0014; neighbours 6 O at 1.97–2.44 Å
O ×2 at 0.5131 0.0000 0.6819; neighbours 2 Ti at 1.94 Å, 1 Li at 1.96 Å
O ×2 at 0.6605 0.0000 0.8924; neighbours 2 Ti at 1.97 Å, 1 V at 2.05 Å, 1 Li at 2.05 Å
O ×2 at 0.5003 0.5000 0.6869; neighbours 1 Li at 1.85 Å, 2 Ti at 1.99 Å, 1 V at 2.08 Å
O ×2 at 0.5038 0.5000 0.1956; neighbours 1 Li at 1.84 Å, 1 Ti at 1.94 Å, 2 V at 2.01 Å
O ×2 at 0.6394 0.5000 0.8920; neighbours 1 Li at 1.89 Å, 2 Ti at 1.91 Å, 1 Te at 2.44 Å
O ×2 at 0.8375 0.0000 0.3970; neighbours 1 Te at 1.96 Å, 1 Li at 2.01 Å, 2 V at 2.09 Å
O ×2 at 0.8212 0.5000 0.3913; neighbours 1 Ti at 1.96 Å, 2 V at 2.01 Å, 1 Li at 2.24 Å
O ×2 at 0.9788 0.5000 0.1431; neighbours 1 Te at 1.99 Å, 1 Li at 2.00 Å, 2 V at 2.08 Å
O ×4 at 0.5831 0.7528 0.3954; neighbours 1 Te at 1.92 Å, 1 Li at 2.04 Å, 1 V at 2.13 Å, 1 Ti at 2.19 Å
O ×4 at 0.7455 0.7570 0.6895; neighbours 1 Ti at 1.86 Å, 1 V at 1.96 Å, 1 Li at 1.96 Å
O ×4 at 0.7488 0.2665 0.1697; neighbours 1 Ti at 1.85 Å, 1 Li at 1.94 Å, 1 V at 2.04 Å, 1 Te at 2.42 Å
O ×4 at 0.9262 0.2425 0.9059; neighbours 1 Te at 1.97 Å, 1 Li at 1.97 Å, 1 V at 2.09 Å, 1 Ti at 2.16 Å
Volume 309.1 Å³ per formula unit, formation energy -1560 kcal/mol

CsBi4Se7
Space group C2/m (No. 12), 48 atoms in the conventional cell
Cell: a = 22.676 Å, b = 4.189 Å, c = 19.205 Å, β = 120.84 °
Cs ×4 at 0.9697 0.5000 0.6546; neighbours 6 Se at 3.51–3.72 Å
Bi ×4 at 0.1326 0.5000 0.0698; neighbours 6 Se at 2.79–3.15 Å
Bi ×4 at 0.7099 0.0000 0.7389; neighbours 6 Se at 2.84–3.02 Å
Bi ×4 at 0.1547 0.0000 0.8896; neighbours 6 Se at 2.77–3.17 Å
Bi ×4 at 0.7241 0.5000 0.5692; neighbours 6 Se at 2.70–3.19 Å
Se ×4 at 0.6145 0.5000 0.7270; neighbours 3 Bi at 2.77–2.93 Å, 2 Cs at 3.52 Å
Se ×4 at 0.6349 0.0000 0.5670; neighbours 3 Bi at 2.84–2.90 Å, 1 Cs at 3.66 Å
Se ×4 at 0.7704 0.0000 0.9206; neighbours 6 Bi at 2.97–3.17 Å
Se ×4 at 0.0679 0.5000 0.8801; neighbours 3 Bi at 2.81–3.15 Å, 1 Cs at 3.72 Å
Se ×4 at 0.8269 0.0000 0.5925; neighbours 3 Bi at 2.70–2.99 Å, 2 Cs at 3.51 Å
Se ×4 at 0.8110 0.5000 0.7624; neighbours 4 Bi at 2.79–3.19 Å
Se ×4 at 0.0413 0.0000 0.0702; neighbours 1 Se at 2.37 Å, 2 Bi at 2.95 Å
Volume 391.6 Å³ per formula unit, formation energy -124 kcal/mol